Crystal structures (computed, ±0.03 eV/atom)

NaCr3O8
Space group C2/m (No. 12), 24 atoms in the conventional cell
Cell: a = 8.438 Å, b = 5.474 Å, c = 6.712 Å, β = 90.93 °
Na ×2 at 0.5000 0.5000 0.5000
Cr ×2 at 0.0000 0.0000 0.0000
Cr ×4 at 0.1363 0.5000 0.7725
O ×4 at 0.2715 0.5000 0.9511
O ×4 at 0.7831 0.5000 0.4410
O ×8 at 0.9763 0.7537 0.2090
Volume 155.0 Å³ per formula unit, formation energy −1.891 eV/atom

MgMn6O8F4
Space group P1 (No. 1), 19 atoms in the conventional cell
Cell: a = 4.878 Å, b = 4.907 Å, c = 8.677 Å, α = 88.94 °, β = 89.03 °, γ = 89.19 °
Mg ×1 at 0.4878 0.9703 0.1662
Mn ×1 at 0.9969 0.0039 0.9927
Mn ×1 at 0.9649 0.9736 0.3561
Mn ×1 at 0.0271 0.0308 0.6633
Mn ×1 at 0.4672 0.5245 0.8436
Mn ×1 at 0.5553 0.4676 0.1615
Mn ×1 at 0.4907 0.5139 0.5086
O ×1 at 0.1748 0.8015 0.5080
O ×1 at 0.1642 0.8285 0.8351
O ×1 at 0.3534 0.2693 0.0136
O ×1 at 0.3351 0.3373 0.6769
O ×1 at 0.6521 0.7203 0.0075
O ×1 at 0.6419 0.6941 0.3246
O ×1 at 0.8343 0.1635 0.1738
O ×1 at 0.8266 0.2088 0.5031
F ×1 at 0.1579 0.7679 0.1793
F ×1 at 0.3505 0.2433 0.3184
F ×1 at 0.6718 0.7285 0.6822
F ×1 at 0.8338 0.2383 0.8285
Volume 207.6 Å³ per formula unit, formation energy −2.227 eV/atom

MgO
Space group Fm-3m (No. 225), 8 atoms in the conventional cell
Cell: a = 4.185 Å
Mg ×4 at 0.5000 0.5000 0.0000
O ×4 at 0.0000 0.0000 0.5000
Volume 18.3 Å³ per formula unit, formation energy −3.128 eV/atom

LiCoNiO4
Space group Imma (No. 74), 28 atoms in the conventional cell
Cell: a = 5.616 Å, b = 5.627 Å, c = 7.931 Å
Li ×4 at 0.0000 0.7500 0.8803
Co ×4 at 0.0000 0.0000 0.5000
Ni ×4 at 0.7500 0.2500 0.7500
O ×8 at 0.7764 0.2500 0.5148
O ×8 at 0.0000 0.0283 0.7379
Volume 62.7 Å³ per formula unit, formation energy −1.440 eV/atom